## Crystal structure (calculated, from a machine-learned potential, ±3 kJ/mol per atom)

### MnI2O6
Space group P2_12_12_1 (No. 19), 36 atoms in the conventional cell
Cell: a = 5.386 Å, b = 5.755 Å, c = 17.119 Å
Mn ×4 at 0.2021 0.6677 0.5921; neighbours 7 O at 2.16–2.50 Å
I ×4 at 0.4760 0.6391 0.9227; neighbours 3 O at 1.83 Å
I ×4 at 0.7507 0.7208 0.7071; neighbours 3 O at 1.81–1.83 Å
O ×4 at 0.6103 0.5017 0.8360; neighbours 1 I at 1.83 Å, 1 Mn at 2.50 Å
O ×4 at 0.5300 0.5291 0.6589; neighbours 1 I at 1.82 Å, 1 Mn at 2.25 Å
O ×4 at 0.0175 0.5293 0.7042; neighbours 1 I at 1.81 Å, 1 Mn at 2.30 Å
O ×4 at 0.9402 0.6089 0.4840; neighbours 1 I at 1.83 Å, 2 Mn at 2.23–2.35 Å
O ×4 at 0.3702 0.6225 0.3782; neighbours 1 I at 1.83 Å, 1 Mn at 2.22 Å
O ×4 at 0.2434 0.6826 0.0503; neighbours 1 I at 1.83 Å, 1 Mn at 2.16 Å
Volume 132.7 Å³ per formula unit, formation energy -684 kJ/mol